Crystal structures (computed, ±0.07 eV per atom)

### Th3Au
Space group Pm-3m (No. 221), 4 atoms in the conventional cell
Cell: a = 4.818 Å
Th ×3 at 0.5000 0.0000 0.0000; neighbours 14 Th at 3.41–4.82 Å, 4 Au at 3.41 Å
Au ×1 at 0.5000 0.5000 0.5000; neighbours 12 Th at 3.41 Å
Volume 111.9 Å³ per formula unit, formation energy -0.44 eV per formula unit
Same arrangement of atoms: MgTh3, LiLa3, Er3Ga, Nd3Hf

### GaH15C4N2
Space group P2_1/c (No. 14), 88 atoms in the conventional cell
Cell: a = 7.813 Å, b = 7.089 Å, c = 14.364 Å, β = 97.90 °
Ga ×4 at 0.7313 0.3121 0.5973; neighbours 3 C at 1.99 Å, 1 N at 2.11 Å
H ×4 at 0.4499 0.1576 0.6321; neighbours 1 C at 1.09 Å
H ×4 at 0.6251 0.0469 0.6996; neighbours 1 C at 1.09 Å
H ×4 at 0.5486 0.2662 0.7362; neighbours 1 C at 1.09 Å
H ×4 at 0.9071 0.2088 0.4647; neighbours 1 C at 1.09 Å
H ×4 at 0.7814 0.0181 0.4966; neighbours 1 C at 1.09 Å
H ×4 at 0.6823 0.2006 0.4250; neighbours 1 C at 1.09 Å
H ×4 at 0.6961 0.6565 0.6537; neighbours 1 C at 1.09 Å
H ×4 at 0.8323 0.6519 0.5639; neighbours 1 C at 1.09 Å
H ×4 at 0.6076 0.6345 0.5350; neighbours 1 C at 1.09 Å
H ×4 at 0.9866 0.1395 0.6994; neighbours 1 N at 1.03 Å
H ×4 at 0.8387 0.3439 0.7942; neighbours 1 N at 1.02 Å
H ×4 at 0.0453 0.3095 0.8257; neighbours 1 N at 1.02 Å
H ×4 at 0.2354 0.3406 0.6992; neighbours 1 C at 1.09 Å
H ×4 at 0.1351 0.2706 0.5866; neighbours 1 C at 1.09 Å
H ×4 at 0.0986 0.5005 0.6284; neighbours 1 C at 1.09 Å
C ×4 at 0.1187 0.3533 0.6484; neighbours 3 H at 1.09 Å, 1 N at 1.47 Å
C ×4 at 0.5741 0.1843 0.6750; neighbours 3 H at 1.09 Å, 1 Ga at 1.99 Å
C ×4 at 0.7816 0.1703 0.4846; neighbours 3 H at 1.09 Å, 1 Ga at 1.99 Å
C ×4 at 0.7162 0.5918 0.5869; neighbours 3 H at 1.09 Å, 1 Ga at 1.99 Å
N ×4 at 0.9674 0.2815 0.6872; neighbours 1 H at 1.03 Å, 1 N at 1.44 Å, 1 C at 1.47 Å, 1 Ga at 2.11 Å
N ×4 at 0.9575 0.3722 0.7762; neighbours 2 H at 1.02 Å, 1 N at 1.44 Å
Volume 197.0 Å³ per formula unit, formation energy -2.66 eV per formula unit

### LiPr2Br2O4
Space group P1 (No. 1), 9 atoms in the conventional cell
Cell: a = 4.123 Å, b = 6.638 Å, c = 6.997 Å, α = 112.14 °, β = 90.79 °, γ = 105.83 °
Li ×1 at 0.9334 0.6235 0.1889; neighbours 2 O at 1.93–2.31 Å, 3 Br at 2.66–2.81 Å
Pr ×1 at 0.7758 0.2074 0.3732; neighbours 6 O at 2.30–2.50 Å, 3 Br at 3.11–3.21 Å
Pr ×1 at 0.1532 0.9215 0.6590; neighbours 5 O at 2.03–2.41 Å, 3 Br at 3.02–3.28 Å
Br ×1 at 0.6146 0.7872 0.9501; neighbours 1 Li at 2.79 Å, 3 Pr at 3.11–3.28 Å
Br ×1 at 0.3212 0.3182 0.0765; neighbours 2 Li at 2.66–2.81 Å, 3 Pr at 3.02–3.21 Å
O ×1 at 0.9715 0.5930 0.4519; neighbours 1 Li at 1.93 Å, 2 Pr at 2.03–2.30 Å
O ×1 at 0.2894 0.2321 0.5448; neighbours 1 O at 1.51 Å, 3 Pr at 2.35–2.41 Å
O ×1 at 0.6833 0.9931 0.6042; neighbours 3 Pr at 2.18–2.50 Å
O ×1 at 0.1882 0.0114 0.3550; neighbours 1 O at 1.51 Å, 1 Li at 2.31 Å, 3 Pr at 2.39–2.41 Å
Volume 169.2 Å³ per formula unit, formation energy -21.43 eV per formula unit

### CaMg14CdO16
Space group P4/mmm (No. 123), 32 atoms in the conventional cell
Cell: a = 8.534 Å, c = 4.296 Å
Ca ×1 at 0.5000 0.5000 0.0000; neighbours 6 O at 2.15–2.23 Å
Mg ×2 at 0.5000 0.0000 0.0000; neighbours 6 O at 2.03–2.15 Å
Mg ×4 at 0.5000 0.7558 0.5000; neighbours 6 O at 2.08–2.18 Å
Mg ×4 at 0.0000 0.7455 0.5000; neighbours 6 O at 2.10–2.17 Å
Mg ×4 at 0.7511 0.7511 0.0000; neighbours 6 O at 2.13–2.15 Å
Cd ×1 at 0.0000 0.0000 0.0000; neighbours 6 O at 2.15–2.24 Å
O ×4 at 0.7618 0.5000 0.0000; neighbours 5 Mg at 2.03–2.15 Å, 1 Ca at 2.23 Å
O ×4 at 0.7378 0.0000 0.0000; neighbours 5 Mg at 2.03–2.15 Å, 1 Cd at 2.24 Å
O ×4 at 0.7506 0.7506 0.5000; neighbours 6 Mg at 2.13–2.15 Å
O ×1 at 0.5000 0.5000 0.5000; neighbours 2 Ca at 2.15 Å, 4 Mg at 2.18 Å
O ×2 at 0.5000 0.0000 0.5000; neighbours 6 Mg at 2.08–2.15 Å
O ×1 at 0.0000 0.0000 0.5000; neighbours 2 Cd at 2.15 Å, 4 Mg at 2.17 Å
Volume 312.9 Å³ per formula unit, formation energy -94.69 eV per formula unit
Same arrangement of atoms: Mg14ZnHfO16, Mg14NiNbO16, SrMg14YO16, NaMg14CrO16

### NaMg6SiO8
Space group Cm (No. 8), 32 atoms in the conventional cell
Cell: a = 6.025 Å, b = 6.093 Å, c = 8.433 Å, β = 90.08 °
Na ×2 at 0.5080 0.0000 0.0020; neighbours 6 O at 2.12–2.23 Å
Mg ×2 at 0.0040 0.0000 0.4948; neighbours 6 O at 2.04–2.30 Å
Mg ×2 at 0.5025 0.0000 0.5003; neighbours 6 O at 2.00–2.14 Å
Mg ×4 at 0.2525 0.7486 0.2495; neighbours 6 O at 2.14–2.16 Å
Mg ×4 at 0.2533 0.7470 0.7482; neighbours 6 O at 2.05–2.16 Å
Si ×2 at 0.0425 0.0000 0.9834; neighbours 3 O at 1.63–1.84 Å
O ×2 at 0.0029 0.0000 0.2530; neighbours 5 Mg at 2.04–2.15 Å
O ×2 at 0.0026 0.0000 0.7673; neighbours 1 Si at 1.84 Å, 5 Mg at 2.13–2.30 Å
O ×2 at 0.5026 0.0000 0.2633; neighbours 5 Mg at 2.00–2.15 Å, 1 Na at 2.20 Å
O ×2 at 0.5027 0.0000 0.7385; neighbours 5 Mg at 2.01–2.15 Å, 1 Na at 2.22 Å
O ×4 at 0.7069 0.2875 0.9965; neighbours 1 Si at 1.63 Å, 2 Na at 2.12–2.23 Å, 2 Mg at 2.13–2.16 Å
O ×4 at 0.2534 0.7494 0.5046; neighbours 6 Mg at 2.05–2.15 Å
Volume 154.8 Å³ per formula unit, formation energy -44.17 eV per formula unit

### In4Bi
Space group C2/m (No. 12), 10 atoms in the conventional cell
Cell: a = 5.645 Å, b = 3.492 Å, c = 13.602 Å, β = 91.09 °
In ×4 at 0.5525 0.0000 0.7907; neighbours 9 In at 3.28–3.49 Å, 2 Bi at 3.36 Å
In ×4 at 0.1935 0.0000 0.5966; neighbours 12 In at 3.23–3.49 Å
Bi ×2 at 0.0000 0.0000 0.0000; neighbours 6 Bi at 3.32–3.49 Å, 4 In at 3.36 Å
Volume 134.0 Å³ per formula unit, formation energy 0.14 eV per formula unit